Crystal structure (computed, ±0.7 kcal/mol per atom)

### MgMn6O10F2
Space group P1 (No. 1), 19 atoms in the conventional cell
Cell: a = 2.871 Å, b = 4.928 Å, c = 13.818 Å, α = 87.44 °, β = 88.82 °, γ = 89.39 °
Mg ×1; neighbours 6 O at 1.95–2.08 Å
Mn ×1; neighbours 6 O at 1.89–2.62 Å
Mn ×1; neighbours 5 O at 1.90–2.17 Å, 1 F at 2.33 Å
Mn ×1; neighbours 4 O at 1.84–1.89 Å, 2 F at 1.98 Å
Mn ×1; neighbours 4 O at 1.86–2.23 Å, 2 F at 1.89–2.09 Å
Mn ×1; neighbours 6 O at 1.85–2.11 Å
Mn ×1; neighbours 5 O at 1.88–2.34 Å, 1 F at 2.32 Å
O ×1; neighbours 3 Mn at 1.86–1.90 Å
O ×1; neighbours 3 Mn at 1.84–2.11 Å
O ×1; neighbours 3 Mn at 1.89–2.34 Å, 1 Mg at 1.95 Å
O ×1; neighbours 3 Mn at 1.90–2.23 Å, 2 Mg at 2.07 Å
O ×1; neighbours 3 Mn at 1.88–1.89 Å
O ×1; neighbours 3 Mn at 1.85–2.17 Å
O ×1; neighbours 3 Mn at 1.88–1.94 Å
O ×1; neighbours 3 Mn at 1.97–2.62 Å, 2 Mg at 2.06–2.08 Å
O ×1; neighbours 3 Mn at 1.91–1.99 Å, 1 Mg at 1.97 Å
O ×1; neighbours 3 Mn at 1.85–1.90 Å
F ×1; neighbours 3 Mn at 1.89–2.33 Å
F ×1; neighbours 3 Mn at 1.98–2.32 Å
Volume 195.3 Å³ per formula unit, formation energy -916 kcal/mol